Crystal structures (calculated, from a machine-learned potential, ±0.05 eV per atom)

GaBiN2
Space group P2_1/c (No. 14), 16 atoms in the conventional cell
Cell: a = 7.318 Å, b = 6.430 Å, c = 5.732 Å, β = 104.02 °
Ga ×4; neighbours 4 N at 1.88–2.01 Å
Bi ×4; neighbours 3 N at 2.10–2.25 Å
N ×4; neighbours 2 Ga at 1.99–2.01 Å, 2 Bi at 2.22–2.25 Å
N ×4; neighbours 2 Ga at 1.88 Å, 1 Bi at 2.10 Å
Volume 65.4 Å³ per formula unit, formation energy 0.73 eV per formula unit

Ga4BiN3
Space group R3m (No. 160), 24 atoms in the conventional cell
Cell: a = 3.190 Å, c = 42.158 Å
Ga ×3; neighbours 4 N at 1.95 Å
Ga ×3; neighbours 4 N at 1.95 Å
Ga ×3; neighbours 1 N at 2.00 Å
Ga ×3; neighbours 3 N at 1.96 Å
Bi ×3; neighbours 6 Bi at 3.19 Å
N ×3; neighbours 4 Ga at 1.96 Å
N ×3; neighbours 4 Ga at 1.95 Å
N ×3; neighbours 4 Ga at 1.95–2.00 Å
Volume 123.8 Å³ per formula unit, formation energy -2.84 eV per formula unit

GaBiO3
Space group Pcca (No. 54), 20 atoms in the conventional cell
Cell: a = 5.404 Å, b = 5.118 Å, c = 9.887 Å
Ga ×4; neighbours 4 O at 1.85 Å
Bi ×4; neighbours 6 O at 2.15–2.68 Å
O ×8; neighbours 1 Ga at 1.85 Å, 2 Bi at 2.15–2.29 Å
O ×4; neighbours 2 Ga at 1.86 Å, 2 Bi at 2.68 Å
Volume 68.4 Å³ per formula unit, formation energy -8.59 eV per formula unit

Ga4Bi2O9
Space group Pbam (No. 55), 30 atoms in the conventional cell
Cell: a = 7.933 Å, b = 8.260 Å, c = 5.879 Å
Ga ×4; neighbours 4 O at 1.80–1.86 Å
Ga ×4; neighbours 6 O at 1.93–2.00 Å
Bi ×4; neighbours 4 O at 2.12–2.44 Å
O ×2; neighbours 2 Ga at 1.80 Å
O ×8; neighbours 2 Ga at 1.86–2.00 Å, 1 Bi at 2.12 Å
O ×4; neighbours 3 Ga at 1.83–1.93 Å
O ×4; neighbours 2 Ga at 2.00 Å, 2 Bi at 2.15–2.44 Å
Volume 192.6 Å³ per formula unit, formation energy -28.94 eV per formula unit